# Relaxed crystal structures (computed, ±1.2 kcal/mol per atom)

Sc2RuIr
Space group Fm-3m (No. 225), 16 atoms in the conventional cell
Cell: a = 6.380 Å
Sc ×8 at 0.7500 0.2500 0.7500; neighbours 4 Ru at 2.76 Å, 4 Ir at 2.76 Å, 6 Sc at 3.19 Å
Ir ×4 at 0.5000 0.5000 0.5000; neighbours 8 Sc at 2.76 Å, 6 Ru at 3.19 Å
Ru ×4 at 0.5000 0.5000 0.0000; neighbours 8 Sc at 2.76 Å, 6 Ir at 3.19 Å
Volume 64.9 Å³ per formula unit, formation energy -76 kcal/mol
Same arrangement of atoms: MnCu2Ga, WTc2Ga, Ti2MoIr, LiMg2Pt

---

MgY
Space group C2/m (No. 12), 12 atoms in the conventional cell
Cell: a = 11.260 Å, b = 5.180 Å, c = 6.602 Å, β = 120.28 °
Y ×2 at 0.5000 0.5000 0.5000; neighbours 8 Mg at 3.30–3.96 Å, 6 Y at 3.48–3.65 Å
Y ×4 at 0.3495 0.0000 0.6897; neighbours 7 Mg at 3.21–3.58 Å, 6 Y at 3.48–3.78 Å
Mg ×4 at 0.1908 0.5000 0.8443; neighbours 3 Mg at 3.09–3.15 Å, 8 Y at 3.32–3.96 Å
Mg ×2 at 0.5000 0.5000 0.0000; neighbours 2 Mg at 3.09 Å, 6 Y at 3.21–3.30 Å
Volume 55.4 Å³ per formula unit, formation energy -2 kcal/mol

---

Sm2Mn12P7
Space group P-6 (No. 174), 21 atoms in the conventional cell
Cell: a = 9.472 Å, c = 3.627 Å
Sm ×1 at 0.6667 0.3333 0.0000; neighbours 6 P at 2.87 Å, 12 Mn at 3.10–3.62 Å, 2 Sm at 3.63 Å
Sm ×1 at 0.3333 0.6667 0.5000; neighbours 6 P at 2.86 Å, 12 Mn at 3.09–3.26 Å, 2 Sm at 3.63 Å
Mn ×3 at 0.4262 0.0475 0.5000; neighbours 4 P at 2.37–2.40 Å, 7 Mn at 2.60–3.63 Å, 3 Sm at 3.10–3.26 Å
Mn ×3 at 0.1605 0.2762 0.5000; neighbours 4 P at 2.28–2.34 Å, 9 Mn at 2.60–3.63 Å, 1 Sm at 3.21 Å
Mn ×3 at 0.3876 0.4334 0.0000; neighbours 4 P at 2.34–2.37 Å, 7 Mn at 2.63–3.63 Å, 3 Sm at 3.09–3.22 Å
Mn ×3 at 0.2252 0.0976 0.0000; neighbours 5 P at 2.47–2.59 Å, 11 Mn at 2.75–3.63 Å, 1 Sm at 3.62 Å
P ×3 at 0.1274 0.4131 0.0000; neighbours 7 Mn at 2.34–2.47 Å, 2 Sm at 2.86 Å
P ×1 at 0.0000 0.0000 0.5000; neighbours 9 Mn at 2.28–2.59 Å
P ×3 at 0.4138 0.2918 0.5000; neighbours 7 Mn at 2.33–2.56 Å, 2 Sm at 2.87 Å
Volume 281.8 Å³ per formula unit, formation energy -356 kcal/mol
Same arrangement of atoms: U2Mn12P7

---

Ba8Bi4O17
Space group I4mm (No. 107), 58 atoms in the conventional cell
Cell: a = 6.262 Å, c = 26.761 Å
Ba ×4 at 0.0000 0.5000 0.2506; neighbours 10 O at 2.69–3.25 Å
Ba ×2 at 0.5000 0.5000 0.3348; neighbours 6 O at 2.46–2.58 Å
Ba ×4 at 0.5000 0.0000 0.4401; neighbours 8 O at 2.77–3.26 Å
Ba ×4 at 0.5000 0.0000 0.0958; neighbours 12 O at 2.84–3.34 Å
Ba ×2 at 0.0000 0.0000 0.1810; neighbours 5 O at 2.43–2.61 Å
Bi ×2 at 0.0000 0.0000 0.0079; neighbours 6 O at 2.02–2.14 Å
Bi ×2 at 0.5000 0.5000 0.1681; neighbours 6 O at 2.00–2.22 Å
Bi ×2 at 0.0000 0.0000 0.3308; neighbours 5 O at 2.03–2.05 Å
Bi ×2 at 0.5000 0.5000 0.0090; neighbours 6 O at 2.03–2.74 Å
O ×8 at 0.7318 0.2682 0.1619; neighbours 1 Bi at 2.06 Å, 5 Ba at 2.43–3.25 Å
O ×8 at 0.2204 0.7796 0.3071; neighbours 1 Bi at 2.05 Å, 3 Ba at 2.58–2.69 Å
O ×2 at 0.5000 0.5000 0.4298; neighbours 1 Bi at 2.09 Å, 5 Ba at 2.54–3.14 Å
O ×2 at 0.5000 0.5000 0.2430; neighbours 1 Bi at 2.00 Å, 5 Ba at 2.46–3.14 Å
O ×8 at 0.2407 0.7593 0.0025; neighbours 2 Bi at 2.14–2.30 Å, 4 Ba at 2.77–3.34 Å
O ×2 at 0.0000 0.0000 0.4066; neighbours 2 Bi at 2.03–2.74 Å, 4 Ba at 3.26 Å
O ×2 at 0.5000 0.5000 0.0849; neighbours 2 Bi at 2.03–2.22 Å, 4 Ba at 3.14 Å
O ×2 at 0.0000 0.0000 0.0834; neighbours 1 Bi at 2.02 Å, 5 Ba at 2.61–3.15 Å
Volume 524.7 Å³ per formula unit, formation energy -1458 kcal/mol